Relaxed crystal structures (calculated, from a machine-learned potential, ±5 kJ/mol per atom)

Pt7Cu
Space group Fm-3m (No. 225), 32 atoms in the conventional cell
Cell: a = 7.750 Å
Cu ×4; neighbours 12 Pt at 2.74 Å
Pt ×4; neighbours 12 Pt at 2.74 Å
Pt ×24; neighbours 10 Pt at 2.74 Å, 2 Cu at 2.74 Å
Volume 116.4 Å³ per formula unit, formation energy -58 kJ/mol
Same arrangement of atoms: LiPt7, MoZn7, MgPt7, Mg7V

PtCu3
Space group Pm-3m (No. 221), 4 atoms in the conventional cell
Cell: a = 3.678 Å
Cu ×3; neighbours 8 Cu at 2.60 Å, 4 Pt at 2.60 Å
Pt ×1; neighbours 12 Cu at 2.60 Å
Volume 49.7 Å³ per formula unit, formation energy -57 kJ/mol
Same arrangement of atoms: Fe3Ge, Y3Bi, NaAl3, Ni3Si

PtCu
Space group R-3m (No. 166), 6 atoms in the conventional cell
Cell: a = 2.696 Å, c = 12.798 Å
Cu ×3; neighbours 6 Pt at 2.64 Å, 6 Cu at 2.70 Å
Pt ×3; neighbours 6 Cu at 2.64 Å, 6 Pt at 2.70 Å
Volume 26.9 Å³ per formula unit, formation energy -33 kJ/mol
Same arrangement of atoms: VNi, PuTh, HoTh, YTh

CuPt2S4
Space group P2/m (No. 10), 14 atoms in the conventional cell
Cell: a = 6.197 Å, b = 6.901 Å, c = 6.389 Å, β = 115.57 °
Cu ×2; neighbours 4 S at 2.28–2.37 Å
Pt ×2; neighbours 6 S at 2.37–2.39 Å
Pt ×1; neighbours 6 S at 2.31–2.92 Å
Pt ×1; neighbours 6 S at 2.36–2.41 Å
S ×2; neighbours 2 Cu at 2.34–2.37 Å, 2 Pt at 2.39 Å
S ×2; neighbours 4 Pt at 2.38–2.92 Å
S ×4; neighbours 1 Cu at 2.28 Å, 3 Pt at 2.31–2.37 Å
Volume 123.2 Å³ per formula unit, formation energy -254 kJ/mol

Sc2PtCu
Space group Fm-3m (No. 225), 16 atoms in the conventional cell
Cell: a = 6.500 Å
Sc ×8; neighbours 4 Cu at 2.81 Å, 4 Pt at 2.81 Å, 6 Sc at 3.25 Å
Cu ×4; neighbours 8 Sc at 2.81 Å, 6 Pt at 3.25 Å
Pt ×4; neighbours 8 Sc at 2.81 Å, 6 Cu at 3.25 Å
Volume 68.7 Å³ per formula unit, formation energy -302 kJ/mol
Same arrangement of atoms: LiIrZn2, Sc2RuCd, Zr2TcCu, NaPd2Zn

Pt2CuZn
Space group Fm-3m (No. 225), 16 atoms in the conventional cell
Cell: a = 6.003 Å
Zn ×4; neighbours 8 Pt at 2.60 Å, 6 Cu at 3.00 Å
Cu ×4; neighbours 8 Pt at 2.60 Å, 6 Zn at 3.00 Å
Pt ×8; neighbours 4 Cu at 2.60 Å, 4 Zn at 2.60 Å, 6 Pt at 3.00 Å
Volume 54.1 Å³ per formula unit, formation energy -153 kJ/mol
Same arrangement of atoms: TaMoRe2, V2MoRu, TiCo2Si, MgAg2In

PtCuZn2
Space group Fm-3m (No. 225), 16 atoms in the conventional cell
Cell: a = 5.999 Å
Zn ×8; neighbours 4 Pt at 2.60 Å, 4 Cu at 2.60 Å, 6 Zn at 3.00 Å
Cu ×4; neighbours 8 Zn at 2.60 Å, 6 Pt at 3.00 Å
Pt ×4; neighbours 8 Zn at 2.60 Å, 6 Cu at 3.00 Å
Volume 54.0 Å³ per formula unit, formation energy -152 kJ/mol
Same arrangement of atoms: Tc2CuSi, LiMgAu2, IrRhAl2, V2RuOs

Zr2PtCu
Space group Pmm2 (No. 25), 4 atoms in the conventional cell
Cell: a = 3.272 Å, b = 4.559 Å, c = 4.753 Å
Zr ×1; neighbours 4 Pt at 2.80–2.97 Å, 4 Cu at 2.83 Å, 6 Zr at 3.15–3.44 Å
Zr ×1; neighbours 4 Cu at 2.75–3.03 Å, 4 Pt at 2.82 Å, 6 Zr at 3.15–3.44 Å
Cu ×1; neighbours 8 Zr at 2.75–3.03 Å, 2 Pt at 2.97 Å, 2 Cu at 3.27 Å
Pt ×1; neighbours 8 Zr at 2.80–2.97 Å, 2 Cu at 2.97 Å, 2 Pt at 3.27 Å
Volume 70.9 Å³ per formula unit, formation energy -211 kJ/mol